## Crystal structures (computed, from a machine-learned potential, ±0.05 eV per atom)

Ho2Co3Ga9
Space group Cmcm (No. 63), 56 atoms in the conventional cell
Cell: a = 12.620 Å, b = 7.323 Å, c = 9.329 Å
Ho ×8 at 0.6647 0.1670 0.7500; neighbours 11 Ga at 2.94–3.00 Å, 6 Co at 3.35–3.38 Å, 3 Ho at 4.16–4.25 Å
Ga ×16 at 0.3329 0.8329 0.9282; neighbours 3 Co at 2.47–2.53 Å, 5 Ga at 2.71–2.79 Å, 3 Ho at 2.96–3.00 Å
Ga ×8 at 0.5000 0.3334 0.5594; neighbours 3 Co at 2.50–2.54 Å, 5 Ga at 2.68–2.77 Å, 2 Ho at 3.00 Å
Ga ×4 at 0.5000 0.8795 0.7500; neighbours 2 Co at 2.49 Å, 6 Ga at 2.71–2.72 Å, 2 Ho at 2.96 Å
Ga ×8 at 0.3928 0.4434 0.2500; neighbours 2 Co at 2.50 Å, 6 Ga at 2.71–2.77 Å, 2 Ho at 2.94–2.99 Å
Co ×8 at 0.3289 0.5000 0.0000; neighbours 8 Ga at 2.47–2.54 Å, 4 Ho at 3.35–3.38 Å
Co ×4 at 0.5000 0.0000 0.0000; neighbours 8 Ga at 2.49–2.53 Å, 4 Ho at 3.36 Å
Volume 215.5 Å³ per formula unit, formation energy -7.86 eV per formula unit

Ho2Co2Ga
Space group Immm (No. 71), 10 atoms in the conventional cell
Cell: a = 4.040 Å, b = 5.383 Å, c = 8.250 Å
Ho ×4 at 0.0000 0.5000 0.7947; neighbours 6 Co at 2.86–2.89 Å, 4 Ga at 3.16–3.18 Å, 7 Ho at 3.39–4.04 Å
Ga ×2 at 0.5000 0.5000 0.5000; neighbours 4 Co at 2.52 Å, 8 Ho at 3.16–3.18 Å
Co ×4 at 0.5000 0.7201 0.0000; neighbours 2 Co at 2.37–3.01 Å, 2 Ga at 2.52 Å, 6 Ho at 2.86–2.89 Å
Volume 89.7 Å³ per formula unit, formation energy -2.22 eV per formula unit

Ho6Co2Ga
Space group Immm (No. 71), 36 atoms in the conventional cell
Cell: a = 9.124 Å, b = 9.370 Å, c = 9.804 Å
Ho ×8 at 0.0000 0.8030 0.7394; neighbours 2 Co at 2.70–3.17 Å, 2 Ga at 2.99–3.15 Å, 12 Ho at 3.39–4.69 Å
Ho ×8 at 0.6908 0.0000 0.8257; neighbours 3 Co at 2.70–2.86 Å, 1 Ga at 3.30 Å, 10 Ho at 3.39–3.63 Å
Ho ×8 at 0.7799 0.3178 0.0000; neighbours 3 Co at 2.87–2.95 Å, 2 Ga at 3.07–3.59 Å, 10 Ho at 3.42–4.02 Å
Ga ×2 at 0.5000 0.5000 0.0000; neighbours 8 Ho at 2.99–3.07 Å, 2 Co at 3.19 Å
Ga ×2 at 0.0000 0.0000 0.0000; neighbours 12 Ho at 3.15–3.59 Å
Co ×4 at 0.0000 0.5000 0.8843; neighbours 1 Co at 2.27 Å, 8 Ho at 2.70–3.17 Å
Co ×4 at 0.0000 0.3400 0.5000; neighbours 8 Ho at 2.70–2.95 Å, 1 Co at 3.00 Å, 1 Ga at 3.19 Å
Volume 209.5 Å³ per formula unit, formation energy -2.75 eV per formula unit

Ho2CoGa8
Space group P4/mmm (No. 123), 11 atoms in the conventional cell
Cell: a = 4.183 Å, c = 10.917 Å
Ho ×2 at 0.5000 0.5000 0.6933; neighbours 12 Ga at 2.94–2.97 Å, 1 Co at 3.35 Å, 5 Ho at 4.18–4.22 Å
Ga ×2 at 0.0000 0.5000 0.5000; neighbours 8 Ga at 2.96–2.99 Å, 4 Ho at 2.97 Å
Ga ×4 at 0.0000 0.5000 0.8823; neighbours 2 Co at 2.45 Å, 7 Ga at 2.57–2.96 Å, 2 Ho at 2.94 Å
Ga ×2 at 0.0000 0.0000 0.3046; neighbours 8 Ga at 2.92–2.99 Å, 4 Ho at 2.96 Å
Co ×1 at 0.5000 0.5000 0.0000; neighbours 8 Ga at 2.45 Å, 2 Ho at 3.35 Å
Volume 191.0 Å³ per formula unit, formation energy -6.27 eV per formula unit
Same arrangement of atoms: U2RhIn8, Dy2CoIn8, Tm2CoGa8, Sc2NiGa8

## Crystal structure (±5 kJ/mol per atom)

Ho3Co2Ga4
Space group Cm (No. 8), 36 atoms in the conventional cell
Cell: a = 10.396 Å, b = 4.221 Å, c = 15.520 Å, β = 104.76 °
Ho ×2 at 0.7830 0.5000 0.2643; neighbours 9 Ga at 2.95–3.22 Å, 3 Co at 3.06–3.28 Å, 6 Ho at 3.54–4.22 Å
Ho ×2 at 0.1188 0.5000 0.9260; neighbours 5 Co at 2.85–3.42 Å, 7 Ga at 2.94–3.23 Å, 6 Ho at 3.39–4.22 Å
Ho ×2 at 0.9527 0.0000 0.6079; neighbours 4 Co at 2.88–3.30 Å, 8 Ga at 3.00–3.17 Å, 6 Ho at 3.53–4.22 Å
Ho ×2 at 0.8846 0.5000 0.0635; neighbours 9 Ga at 2.93–3.40 Å, 3 Co at 2.98–3.00 Å, 6 Ho at 3.54–4.22 Å
Ho ×2 at 0.2121 0.5000 0.7323; neighbours 6 Co at 2.90–3.41 Å, 6 Ga at 3.02–3.11 Å, 6 Ho at 3.39–4.22 Å
Ho ×2 at 0.0511 0.0000 0.4006; neighbours 3 Co at 2.94–2.97 Å, 9 Ga at 2.96–3.43 Å, 6 Ho at 3.59–4.22 Å
Ga ×2 at 0.8918 0.5000 0.4658; neighbours 1 Co at 2.41 Å, 3 Ga at 2.56–2.82 Å, 6 Ho at 3.00–3.43 Å
Ga ×2 at 0.7222 0.0000 0.1273; neighbours 1 Co at 2.43 Å, 3 Ga at 2.56–2.86 Å, 6 Ho at 2.95–3.40 Å
Ga ×2 at 0.4060 0.5000 0.9156; neighbours 3 Co at 2.51–2.63 Å, 1 Ga at 2.70 Å, 6 Ho at 3.03–3.17 Å
Ga ×2 at 0.2342 0.0000 0.5894; neighbours 2 Co at 2.43 Å, 2 Ga at 2.77–2.82 Å, 6 Ho at 3.01–3.11 Å
Ga ×2 at 0.0677 0.5000 0.2559; neighbours 2 Co at 2.44 Å, 2 Ga at 2.73–2.86 Å, 6 Ho at 3.00–3.12 Å
Ga ×2 at 0.9254 0.5000 0.7505; neighbours 3 Co at 2.50–2.63 Å, 1 Ga at 2.77 Å, 6 Ho at 2.94–3.12 Å
Ga ×2 at 0.7545 0.0000 0.4150; neighbours 3 Ga at 2.56–2.73 Å, 1 Co at 2.62 Å, 6 Ho at 2.96–3.22 Å
Ga ×2 at 0.5847 0.5000 0.0764; neighbours 3 Ga at 2.56–2.70 Å, 1 Co at 2.67 Å, 6 Ho at 2.93–3.23 Å
Co ×2 at 0.2786 0.0000 0.8658; neighbours 1 Co at 2.33 Å, 3 Ga at 2.51–2.63 Å, 6 Ho at 2.91–3.42 Å
Co ×2 at 0.1253 0.5000 0.5395; neighbours 4 Ga at 2.41–2.62 Å, 6 Ho at 2.90–3.30 Å
Co ×2 at 0.9563 0.0000 0.2050; neighbours 4 Ga at 2.43–2.67 Å, 6 Ho at 2.94–3.28 Å
Co ×2 at 0.0512 0.0000 0.7992; neighbours 1 Co at 2.33 Å, 3 Ga at 2.50–2.63 Å, 6 Ho at 2.85–3.41 Å
Volume 164.6 Å³ per formula unit, formation energy -525 kJ/mol